## Crystal structures of Sr2CoFeO6 (calculated, ±1.5 kcal/mol)

A) P4/mmm, 110.5 Å³ per formula unit, energy above the lowest 0.0 kcal/mol; a = 3.790 Å, c = 7.695 Å
   Sr (0.000, 0.000, 0.751): 12 O at 2.68–2.70 Å
   Fe (0.500, 0.500, 0.000): 6 O at 1.87–1.90 Å
   Co (0.500, 0.500, 0.500): 6 O at 1.90–1.98 Å
   O (0.000, 0.500, 0.000): 2 Fe at 1.90 Å, 4 Sr at 2.70 Å
   O (0.000, 0.500, 0.500): 2 Co at 1.90 Å, 4 Sr at 2.70 Å
   O (0.500, 0.500, 0.757): 1 Fe at 1.87 Å, 1 Co at 1.98 Å, 4 Sr at 2.68 Å

B) I4/mmm, 112.2 Å³ per formula unit, energy above the lowest 0.5 kcal/mol; a = 5.461 Å, c = 7.523 Å
   Sr (0.500, 0.000, 0.250): 12 O at 2.70–2.73 Å
   Fe (0.500, 0.500, 0.500): 6 O at 1.86–1.98 Å
   Co (0.500, 0.500, 0.000): 6 O at 1.78–2.01 Å
   O (0.000, 0.000, 0.737): 1 Co at 1.78 Å, 1 Fe at 1.98 Å, 4 Sr at 2.73 Å
   O (0.260, 0.740, 0.500): 1 Fe at 1.86 Å, 1 Co at 2.01 Å, 4 Sr at 2.70 Å

C) C2/c, 112.0 Å³ per formula unit, energy above the lowest 0.3 kcal/mol; a = 9.410 Å, b = 5.392 Å, c = 9.422 Å, β = 110.5 °
   Sr (0.125, 0.757, 0.625): 12 O at 2.65–2.81 Å
   Fe (0.000, 0.748, 0.250): 6 O at 1.83–1.99 Å
   Co (0.750, 0.250, 0.000): 6 O at 1.81–2.02 Å
   O (0.372, 0.022, 0.625): 1 Co at 1.81 Å, 1 Fe at 1.99 Å, 4 Sr at 2.66–2.81 Å
   O (0.876, 0.980, 0.125): 1 Fe at 1.83 Å, 1 Co at 1.98 Å, 4 Sr at 2.65–2.75 Å
   O (0.118, 0.265, 0.630): 1 Fe at 1.85 Å, 1 Co at 2.02 Å, 4 Sr at 2.65–2.74 Å

## Average Li voltages between lowest structures, 0 K (±0.13 V)

composition without Li  step                    Li per unit of it  voltage against Li metal (V)
Sr2CoN2                 Sr2CoN2 to LiSr2CoN2    0 to 1             0.69
Ta3N5                   Ta3N5 to Li2Ta3N5       0 to 2             1.67
AlVO4                   AlVO4 to Li2AlVO4       0 to 2             2.77
Ba2Cu3O6                Ba2Cu3O6 to LiBa2Cu3O6  0 to 1             2.73

## Relaxed crystal structures (±0.7 kcal/mol per atom)

SrCoO3
Space group P4/mbm (No. 127), 10 atoms in the conventional cell
Cell: a = 5.348 Å, c = 3.915 Å
Sr ×2 at 0.0000 0.0000 0.5000; neighbours 12 O at 2.67–2.72 Å
Co ×2 at 0.5000 0.0000 0.0000; neighbours 6 O at 1.78–2.00 Å
O ×4 at 0.7358 0.2358 0.0000; neighbours 2 Co at 1.78–2.00 Å, 4 Sr at 2.72 Å
O ×2 at 0.0000 0.5000 0.5000; neighbours 2 Co at 1.96 Å, 4 Sr at 2.67 Å
Volume 56.0 Å³ per formula unit, formation energy -220 kcal/mol

Sr2Co2O5
Space group Cc (No. 9), 36 atoms in the conventional cell
Cell: a = 16.588 Å, b = 5.564 Å, c = 5.416 Å, β = 108.99 °
Sr ×4 at 0.8605 0.2622 0.6173; neighbours 9 O at 2.41–3.13 Å
Sr ×4 at 0.1395 0.2625 0.8965; neighbours 9 O at 2.41–3.13 Å
Co ×4 at 0.9999 0.8131 0.7227; neighbours 4 O at 1.82–1.91 Å
Co ×4 at 0.7500 0.2500 0.0106; neighbours 6 O at 1.85–2.24 Å
O ×4 at 0.8918 0.7067 0.6656; neighbours 2 Co at 1.82–2.24 Å, 4 Sr at 2.52–3.13 Å
O ×4 at 0.1081 0.2926 0.3813; neighbours 2 Co at 1.82–2.24 Å, 4 Sr at 2.53–3.13 Å
O ×4 at 0.9999 0.1216 0.8762; neighbours 2 Co at 1.91 Å, 2 Sr at 2.41 Å
O ×4 at 0.2437 0.0147 0.2644; neighbours 2 Co at 1.85–2.04 Å, 4 Sr at 2.57–2.64 Å
O ×4 at 0.7563 0.0111 0.2536; neighbours 2 Co at 1.85–2.04 Å, 4 Sr at 2.57–2.64 Å
Volume 118.2 Å³ per formula unit, formation energy -439 kcal/mol

SrCoO3
Space group Pm-3m (No. 221), 5 atoms in the conventional cell
Cell: a = 3.800 Å
Sr ×1 at 0.0000 0.0000 0.0000; neighbours 12 O at 2.69 Å
Co ×1 at 0.5000 0.5000 0.5000; neighbours 6 O at 1.90 Å
O ×3 at 0.5000 0.5000 0.0000; neighbours 2 Co at 1.90 Å, 4 Sr at 2.69 Å
Volume 54.9 Å³ per formula unit, formation energy -219 kcal/mol